Relaxed crystal structures (computed, ±0.7 kcal/mol per atom)

K2ZnSe2O10
Space group P-1 (No. 2), 15 atoms in the conventional cell
Cell: a = 5.373 Å, b = 6.796 Å, c = 7.222 Å, α = 69.27 °, β = 86.19 °, γ = 67.82 °
K ×2 at 0.6914 0.6743 0.7220; neighbours 12 O at 2.69–3.52 Å
Zn ×1 at 0.0000 0.0000 0.0000; neighbours 6 O at 2.03–2.26 Å
Se ×2 at 0.6379 0.7029 0.2099; neighbours 4 O at 1.62–1.66 Å
O ×2 at 0.5622 0.8839 0.3248; neighbours 1 Se at 1.63 Å, 2 K at 2.69–2.71 Å
O ×2 at 0.7653 0.4410 0.3608; neighbours 1 Se at 1.62 Å, 3 K at 2.80–3.43 Å
O ×2 at 0.3699 0.7366 0.0841; neighbours 1 Se at 1.65 Å, 1 Zn at 2.06 Å, 2 K at 2.78–3.10 Å
O ×2 at 0.8591 0.7491 0.0461; neighbours 1 Se at 1.66 Å, 1 Zn at 2.03 Å, 2 K at 2.83–2.97 Å
O ×2 at 0.0705 0.0090 0.6857; neighbours 1 Zn at 2.26 Å, 3 K at 3.22–3.52 Å
Volume 227.7 Å³ per formula unit, formation energy -314 kcal/mol

K2Si2O5
Space group Cc (No. 9), 108 atoms in the conventional cell
Cell: a = 16.341 Å, b = 11.197 Å, c = 9.904 Å, β = 116.16 °
K ×4 at 0.1424 0.7587 0.9315; neighbours 9 O at 2.66–3.35 Å
K ×4 at 0.9389 0.2234 0.6231; neighbours 9 O at 2.71–3.36 Å
K ×4 at 0.2796 0.5150 0.0206; neighbours 7 O at 2.60–3.13 Å
K ×4 at 0.8014 0.2370 0.7841; neighbours 6 O at 2.56–2.74 Å
K ×4 at 0.8411 0.4768 0.9663; neighbours 7 O at 2.65–3.51 Å
K ×4 at 0.0895 0.7683 0.5195; neighbours 9 O at 2.67–3.55 Å
Si ×4 at 0.0007 0.5164 0.3243; neighbours 4 O at 1.57–1.66 Å
Si ×4 at 0.8849 0.7289 0.7378; neighbours 4 O at 1.56–1.65 Å
Si ×4 at 0.9801 0.9739 0.8761; neighbours 4 O at 1.56–1.65 Å
Si ×4 at 0.6080 0.4821 0.2221; neighbours 4 O at 1.56–1.65 Å
Si ×4 at 0.2259 0.2525 0.8244; neighbours 4 O at 1.56–1.65 Å
Si ×4 at 0.1217 0.5176 0.1649; neighbours 4 O at 1.56–1.65 Å
O ×4 at 0.8213 0.7019 0.8260; neighbours 2 Si at 1.65 Å, 2 K at 2.83 Å
O ×4 at 0.2428 0.2753 0.9903; neighbours 1 Si at 1.56 Å, 4 K at 2.64–2.88 Å
O ×4 at 0.1964 0.6277 0.2176; neighbours 2 Si at 1.64 Å, 3 K at 2.96–3.13 Å
O ×4 at 0.5705 0.5070 0.8511; neighbours 2 Si at 1.64 Å, 3 K at 2.96–3.36 Å
O ×4 at 0.1610 0.3954 0.2421; neighbours 1 Si at 1.56 Å, 4 K at 2.61–2.77 Å
O ×4 at 0.8266 0.7573 0.5675; neighbours 1 Si at 1.56 Å, 4 K at 2.64–2.85 Å
O ×4 at 0.6800 0.5822 0.2469; neighbours 1 Si at 1.56 Å, 4 K at 2.65–2.81 Å
O ×4 at 0.9601 0.1704 0.3425; neighbours 2 Si at 1.65 Å, 2 K at 2.82–3.01 Å
O ×4 at 0.5161 0.5141 0.5595; neighbours 2 Si at 1.65 Å, 2 K at 2.86–3.10 Å
O ×4 at 0.0892 0.4815 0.4819; neighbours 2 Si at 1.64 Å, 3 K at 2.94–3.23 Å
O ×4 at 0.0354 0.4396 0.6980; neighbours 2 Si at 1.65 Å, 2 K at 2.81–3.13 Å
O ×4 at 0.3984 0.4423 0.2835; neighbours 1 Si at 1.56 Å, 4 K at 2.56–3.55 Å
O ×4 at 0.9415 0.6199 0.3417; neighbours 1 Si at 1.57 Å, 4 K at 2.64–2.82 Å
O ×4 at 0.9460 0.3916 0.2610; neighbours 2 Si at 1.63 Å, 3 K at 2.82–3.51 Å
O ×4 at 0.1443 0.8438 0.2310; neighbours 2 Si at 1.64 Å, 3 K at 3.10–3.45 Å
Volume 135.5 Å³ per formula unit, formation energy -595 kcal/mol

KSi4O9
Space group Cmmm (No. 65), 28 atoms in the conventional cell
Cell: a = 5.196 Å, b = 8.972 Å, c = 7.504 Å
K ×2 at 0.0000 0.0000 0.0000; neighbours 12 O at 3.02–3.04 Å
Si ×8 at 0.5000 0.8326 0.7098; neighbours 4 O at 1.58–1.62 Å
O ×4 at 0.5000 0.0000 0.7896; neighbours 2 Si at 1.62 Å, 2 K at 3.04 Å
O ×8 at 0.2500 0.7500 0.7938; neighbours 2 Si at 1.62 Å, 2 K at 3.02 Å
O ×2 at 0.0000 0.0000 0.5000
O ×4 at 0.5000 0.8241 0.5000; neighbours 2 Si at 1.58 Å
Volume 174.9 Å³ per formula unit, formation energy -903 kcal/mol

KSiO3
Space group P2_1/c (No. 14), 40 atoms in the conventional cell
Cell: a = 6.836 Å, b = 11.031 Å, c = 9.519 Å, β = 124.90 °
K ×4 at 0.4719 0.7815 0.5098; neighbours 10 O at 2.70–3.35 Å
K ×4 at 0.9435 0.5203 0.1609; neighbours 9 O at 2.61–3.51 Å
Si ×4 at 0.9883 0.6901 0.5250; neighbours 4 O at 1.60–1.64 Å
Si ×4 at 0.6107 0.4987 0.3397; neighbours 4 O at 1.55–1.70 Å
O ×4 at 0.0385 0.8235 0.4842; neighbours 1 Si at 1.61 Å, 3 K at 2.61–2.87 Å
O ×4 at 0.7203 0.6374 0.3853; neighbours 2 Si at 1.64 Å, 3 K at 3.02–3.51 Å
O ×4 at 0.1686 0.5914 0.5281; neighbours 2 Si at 1.63 Å, 2 K at 3.01 Å
O ×4 at 0.0313 0.7269 0.7028; neighbours 1 Si at 1.60 Å, 4 K at 2.75–3.21 Å
O ×4 at 0.4290 0.4877 0.4070; neighbours 1 O at 1.48 Å, 1 Si at 1.70 Å, 3 K at 2.78–3.35 Å
O ×4 at 0.4725 0.4685 0.1465; neighbours 1 Si at 1.55 Å, 4 K at 2.67–3.20 Å
Volume 73.6 Å³ per formula unit, formation energy -273 kcal/mol

K2SiO3
Space group P2_1/c (No. 14), 72 atoms in the conventional cell
Cell: a = 6.233 Å, b = 12.700 Å, c = 15.650 Å, β = 107.32 °
K ×4 at 0.9211 0.6421 0.4980; neighbours 7 O at 2.72–3.50 Å
K ×4 at 0.4763 0.6155 0.5812; neighbours 6 O at 2.67–2.89 Å
K ×4 at 0.2278 0.4155 0.9716; neighbours 6 O at 2.56–3.48 Å
K ×4 at 0.3866 0.1982 0.6997; neighbours 8 O at 2.61–3.55 Å
K ×4 at 0.1559 0.4963 0.7206; neighbours 7 O at 2.56–3.42 Å
K ×4 at 0.6099 0.3834 0.8595; neighbours 6 O at 2.69–3.18 Å
Si ×4 at 0.9699 0.2467 0.7863; neighbours 4 O at 1.60–1.67 Å
Si ×4 at 0.6731 0.3825 0.6360; neighbours 4 O at 1.60–1.67 Å
Si ×4 at 0.7728 0.1522 0.6017; neighbours 4 O at 1.59–1.67 Å
O ×4 at 0.2247 0.2690 0.8431; neighbours 1 Si at 1.60 Å, 6 K at 2.71–3.42 Å
O ×4 at 0.6313 0.2659 0.5838; neighbours 2 Si at 1.67 Å, 4 K at 2.83–3.50 Å
O ×4 at 0.8924 0.1312 0.5267; neighbours 1 Si at 1.59 Å, 5 K at 2.56–3.55 Å
O ×4 at 0.4378 0.4164 0.6486; neighbours 1 Si at 1.60 Å, 5 K at 2.56–3.18 Å
O ×4 at 0.8520 0.3581 0.7372; neighbours 2 Si at 1.67 Å, 3 K at 2.65–3.45 Å
O ×4 at 0.7858 0.0388 0.0820; neighbours 1 Si at 1.60 Å, 5 K at 2.69–2.89 Å
O ×4 at 0.9713 0.1706 0.6994; neighbours 2 Si at 1.67 Å, 2 K at 2.61–2.77 Å
O ×4 at 0.6008 0.0634 0.6139; neighbours 1 Si at 1.61 Å, 5 K at 2.70–2.75 Å
O ×4 at 0.8066 0.1962 0.8371; neighbours 1 Si at 1.60 Å, 5 K at 2.67–2.85 Å
Volume 98.6 Å³ per formula unit, formation energy -366 kcal/mol

KSiO3
Space group Pm-3m (No. 221), 5 atoms in the conventional cell
Cell: a = 3.629 Å
K ×1 at 0.0000 0.0000 0.0000; neighbours 12 O at 2.57 Å
Si ×1 at 0.5000 0.5000 0.5000; neighbours 6 O at 1.81 Å
O ×3 at 0.5000 0.5000 0.0000; neighbours 2 Si at 1.81 Å, 4 K at 2.57 Å
Volume 47.8 Å³ per formula unit, formation energy -225 kcal/mol